## Relaxed crystal structures (calculated, machine-learned potential, ±0.05 eV per atom)

LiSr2MgSi3
Space group Cmc2_1 (No. 36), 28 atoms in the conventional cell
Cell: a = 4.587 Å, b = 19.373 Å, c = 7.121 Å
Sr ×4 at 0.5000 0.5557 0.7513; neighbours 9 Si at 3.20–3.34 Å, 2 Mg at 3.74 Å, 2 Li at 3.76 Å, 7 Sr at 3.95–4.59 Å
Sr ×4 at 0.0000 0.8456 0.7371; neighbours 3 Li at 3.15–3.35 Å, 7 Si at 3.22–3.68 Å, 3 Mg at 3.27–3.31 Å, 5 Sr at 3.95–4.59 Å
Li ×4 at 0.0000 0.6913 0.9501; neighbours 4 Si at 2.74–2.85 Å, 3 Mg at 2.80–3.33 Å, 5 Sr at 3.15–3.76 Å
Mg ×4 at 0.5000 0.8095 0.0569; neighbours 4 Si at 2.75–2.83 Å, 3 Li at 2.80–3.33 Å, 5 Sr at 3.27–3.74 Å
Si ×4 at 0.5000 0.7211 0.7527; neighbours 3 Li at 2.74 Å, 3 Mg at 2.75 Å, 4 Sr at 3.20–3.68 Å
Si ×4 at 0.0000 0.5537 0.4183; neighbours 2 Si at 2.37 Å, 1 Mg at 2.83 Å, 6 Sr at 3.28–3.34 Å
Si ×4 at 0.5000 0.9475 0.5836; neighbours 2 Si at 2.37 Å, 1 Li at 2.85 Å, 6 Sr at 3.22–3.33 Å
Volume 158.2 Å³ per formula unit, formation energy -3.11 eV per formula unit

---

LiMg14Sn
Space group P-6m2 (No. 187), 16 atoms in the conventional cell
Cell: a = 6.341 Å, c = 10.285 Å
Li ×1 at 0.0000 0.0000 0.5000; neighbours 12 Mg at 3.15–3.17 Å
Mg ×3 at 0.9967 0.4983 0.0000; neighbours 10 Mg at 3.14–3.20 Å, 2 Sn at 3.17 Å
Mg ×3 at 0.0008 0.5004 0.5000; neighbours 10 Mg at 3.15–3.18 Å, 2 Li at 3.17 Å
Mg ×6 at 0.1665 0.8335 0.2503; neighbours 1 Li at 3.15 Å, 10 Mg at 3.15–3.17 Å, 1 Sn at 3.16 Å
Mg ×2 at 0.6667 0.3333 0.2513; neighbours 12 Mg at 3.15–3.17 Å
Sn ×1 at 0.0000 0.0000 0.0000; neighbours 12 Mg at 3.16 Å
Volume 358.1 Å³ per formula unit, formation energy -0.55 eV per formula unit
Same arrangement of atoms: NaMg14Bi, Mg14CoAl, RbMg14Bi, Mg14CrSb

## Isostructural LiMg14Z, Z = V, Cr, Mn, Fe, Co and Cu, Amm2 (No. 38)

compound,a (Å),b (Å),c (Å),Z–Mg distance (Å),energy of formation (eV per formula unit)
LiMg14V,10.081,6.358,10.900,3.01,1.28
LiMg14Cr,10.102,6.351,10.923,3.03,0.96
LiMg14Mn,10.135,6.351,10.904,3.04,0.39
LiMg14Fe,10.019,6.340,10.805,2.94,1.09
LiMg14Co,9.932,6.357,10.737,2.87,0.85
LiMg14Cu,9.998,6.341,10.806,2.93,0.17